Relaxed crystal structures (calculated, from a machine-learned potential, ±0.05 eV per atom)

Sm3Ir4Sn13
Space group Pm-3n (No. 223), 40 atoms in the conventional cell
Cell: a = 9.628 Å
Sm ×6; neighbours 12 Sn at 3.37–3.40 Å, 4 Ir at 3.40 Å, 2 Sm at 4.81 Å
Sn ×2; neighbours 12 Sn at 3.30 Å
Sn ×24; neighbours 2 Ir at 2.65 Å, 4 Sn at 2.92–3.30 Å, 3 Sm at 3.37–3.40 Å
Ir ×8; neighbours 6 Sn at 2.65 Å, 3 Sm at 3.40 Å
Volume 446.3 Å³ per formula unit, formation energy -11.93 eV per formula unit
Same arrangement of atoms: Ce3Rh4Pb13, Ce3Ru4Sn13, Tb3Co4Sn13, Ce3Rh4Sn13

SmYIr2
Space group Fm-3m (No. 225), 16 atoms in the conventional cell
Cell: a = 6.853 Å
Sm ×4; neighbours 8 Ir at 2.97 Å, 6 Y at 3.43 Å, 12 Sm at 4.85 Å
Y ×4; neighbours 8 Ir at 2.97 Å, 6 Sm at 3.43 Å
Ir ×8; neighbours 4 Y at 2.97 Å, 4 Sm at 2.97 Å, 6 Ir at 3.43 Å
Volume 80.5 Å³ per formula unit, formation energy -2.75 eV per formula unit
Same arrangement of atoms: PaTc2Ge, PmRh2Zn, HoZrOs2

Sm2IrZn
Space group Fm-3m (No. 225), 16 atoms in the conventional cell
Cell: a = 7.022 Å
Sm ×8; neighbours 4 Ir at 3.04 Å, 4 Zn at 3.04 Å, 6 Sm at 3.51 Å
Zn ×4; neighbours 8 Sm at 3.04 Å
Ir ×4; neighbours 8 Sm at 3.04 Å
Volume 86.5 Å³ per formula unit, formation energy -2.12 eV per formula unit
Same arrangement of atoms: LiLu2In, MgHo2In, Ho2AgTl, MgSm2Al

IrSn4
Space group I4_1/acd (No. 142), 40 atoms in the conventional cell
Cell: a = 6.267 Å, c = 22.766 Å
Sn ×32; neighbours 2 Ir at 2.74 Å, 7 Sn at 2.95–3.28 Å
Ir ×8; neighbours 8 Sn at 2.74 Å
Volume 111.8 Å³ per formula unit, formation energy -1.12 eV per formula unit
Same arrangement of atoms: RhSn4